# Reaction energies between solids at 0 K (calculated)

KBr + AgF ⟶ KF + AgBr
Formation energies (kJ/mol): KBr -387; AgF -204; KF -568; AgBr -94.
ΔE = 1×(-568) + 1×(-94) − 1×(-387) − 1×(-204) = -71 ± 3 kJ/mol

3 BaS + 2 NdI3 ⟶ 3 BaI2 + Nd2S3
Formation energies (kJ/mol): BaS -473; NdI3 -594; BaI2 -610; Nd2S3 -1168.
ΔE = 3×(-610) + 1×(-1168) − 3×(-473) − 2×(-594) = -391 ± 30 kJ/mol

AlN + NdBr3 ⟶ AlBr3 + NdN
Formation energies (kJ/mol): AlN -314.6; NdBr3 -841.7; AlBr3 -497.3; NdN -304.8.
ΔE = 1×(-497.3) + 1×(-304.8) − 1×(-314.6) − 1×(-841.7) ≈ 354 ± 20 kJ/mol

3 BeCl2 + Sc2Te3 → 3 BeTe + 2 ScCl3   -32 ± 40 kJ/mol
3 AgBr + LaI3 → 3 AgI + LaBr3   -117 ± 7 kJ/mol
4 LuF3 + 3 ZrO2 → 2 Lu2O3 + 3 ZrF4   441 ± 40 kJ/mol
4 NdN + 3 ZrF4 → 4 NdF3 + Zr3N4   -958 ± 80 kJ/mol
3 ZnO + 2 NdBr3 → 3 ZnBr2 + Nd2O3   -27 ± 20 kJ/mol
2 K3N + 3 MgSe → 3 K2Se + Mg3N2   -1040 ± 50 kJ/mol
3 MgF2 + Nd2O3 → 3 MgO + 2 NdF3   -21 ± 20 kJ/mol
3 CaTe + Cd3N2 → Ca3N2 + 3 CdTe   154 ± 40 kJ/mol
2 Rb2S + ZrO2 → 2 Rb2O + ZrS2   649 ± 20 kJ/mol
3 SrS + Ga2Te3 → 3 SrTe + Ga2S3   47 ± 30 kJ/mol

3 BaI2 + Y2S3 = 3 BaS + 2 YI3   3.35 ± 0.3 eV
AlN + NdI3 = AlI3 + NdN   3.12 ± 0.2 eV
2 K3N + Al2O3 = 3 K2O + 2 AlN   -3.80 ± 0.4 eV

3 Cs2Te + Lu2S3 → 3 Cs2S + Lu2Te3   347 ± 40 kJ/mol
2 BeTe + ZrI4 → 2 BeI2 + ZrTe2   -3 ± 30 kJ/mol
2 NaF + MgTe → Na2Te + MgF2   -89 ± 17 kJ/mol
ScI3 + LuF3 → ScF3 + LuI3   -26 ± 6 kJ/mol
Cs2Te + CdBr2 → 2 CsBr + CdTe   -243 ± 17 kJ/mol
3 KBr + GaCl3 → 3 KCl + GaBr3   -1 ± 7 kJ/mol
Ag2S + BeF2 → 2 AgF + BeS   399 ± 13 kJ/mol
2 SrS + ZrF4 → 2 SrF2 + ZrS2   -90 ± 20 kJ/mol

3 MgBr2 + La2Te3 -> 3 MgTe + 2 LaBr3
Formation energies (kJ/mol): MgBr2 -512.0; La2Te3 -882.2; MgTe -207.5; LaBr3 -885.0.
ΔE = 3×(-207.5) + 2×(-885.0) − 3×(-512.0) − 1×(-882.2) ≈ 26 ± 40 kJ/mol

Ga2Te3 + 2 LaI3 -> 2 GaI3 + La2Te3
Formation energies (kJ/mol): Ga2Te3 -197.2; LaI3 -673.3; GaI3 -224.8; La2Te3 -882.2.
ΔE = 2×(-224.8) + 1×(-882.2) − 1×(-197.2) − 2×(-673.3) ≈ 212 ± 40 kJ/mol

2 Li2O + ZrF4 -> 4 LiF + ZrO2
Formation energies (kJ/mol): Li2O -601.0; ZrF4 -1918.8; LiF -619.8; ZrO2 -1099.8.
ΔE = 4×(-619.8) + 1×(-1099.8) − 2×(-601.0) − 1×(-1918.8) ≈ -458 ± 18 kJ/mol

3 MgS + 2 GdBr3 -> 3 MgBr2 + Gd2S3
Formation energies (kJ/mol): MgS -336.85; GdBr3 -810.69; MgBr2 -511.99; Gd2S3 -1155.29.
ΔE = 3×(-511.99) + 1×(-1155.29) − 3×(-336.85) − 2×(-810.69) ≈ -59 ± 30 kJ/mol

2 SrTe + ZrCl4 ⟶ 2 SrCl2 + ZrTe2   -49 ± 6 kcal/mol
2 ZnTe + ZrCl4 ⟶ 2 ZnCl2 + ZrTe2   20 ± 6 kcal/mol
2 Na3N + Y2Se3 ⟶ 3 Na2Se + 2 YN   -225 ± 10 kcal/mol